# Crystal structures (calculated, machine-learned potential, ±5 kJ/mol per atom)

LiNiLa4O8
Space group Cmmm (No. 65), 28 atoms in the conventional cell
Cell: a = 5.281 Å, b = 12.824 Å, c = 5.285 Å
Li ×2 at 0.5000 0.5000 0.5000; neighbours 6 O at 1.90–2.30 Å
La ×4 at 0.0000 0.8641 0.0000; neighbours 9 O at 2.43–2.70 Å
La ×4 at 0.0000 0.6366 0.5000; neighbours 9 O at 2.36–2.70 Å
Ni ×2 at 0.0000 0.5000 0.0000; neighbours 6 O at 1.83–2.24 Å
O ×4 at 0.0000 0.6748 0.0000; neighbours 1 Ni at 2.24 Å, 5 La at 2.43–2.69 Å
O ×4 at 0.0000 0.8207 0.5000; neighbours 1 Li at 2.30 Å, 5 La at 2.36–2.70 Å
O ×8 at 0.7536 0.5000 0.7559; neighbours 1 Ni at 1.83 Å, 1 Li at 1.90 Å, 4 La at 2.55–2.57 Å
Volume 179.0 Å³ per formula unit, formation energy −4258 kJ/mol

---

FeP2S6
Space group C2 (No. 5), 18 atoms in the conventional cell
Cell: a = 5.736 Å, b = 9.949 Å, c = 6.346 Å, β = 90.31 °
Fe ×2 at 0.5000 0.1725 0.5000; neighbours 6 S at 2.30–2.39 Å
P ×4 at 0.5011 0.5000 0.3318; neighbours 3 S at 2.02–2.04 Å, 1 P at 2.13 Å
S ×4 at 0.3455 0.3216 0.2594; neighbours 1 P at 2.04 Å, 1 Fe at 2.30 Å
S ×4 at 0.1906 0.1652 0.7421; neighbours 1 P at 2.03 Å, 1 Fe at 2.35 Å
S ×4 at 0.3430 0.0103 0.2609; neighbours 1 P at 2.02 Å, 1 Fe at 2.39 Å
Volume 181.1 Å³ per formula unit, formation energy −184 kJ/mol

---

SnP2O6
Space group P2_1 (No. 4), 36 atoms in the conventional cell
Cell: a = 7.379 Å, b = 9.364 Å, c = 7.786 Å, β = 101.12 °
Sn ×2 at 0.2612 0.4858 0.5684; neighbours 4 O at 2.10–2.39 Å
Sn ×2 at 0.6562 0.6031 0.1702; neighbours 4 O at 2.13–2.34 Å
P ×2 at 0.1332 0.7156 0.2601; neighbours 4 O at 1.48–1.59 Å
P ×2 at 0.2025 0.2579 0.2238; neighbours 4 O at 1.47–1.61 Å
P ×2 at 0.2658 0.9869 0.4056; neighbours 4 O at 1.48–1.60 Å
P ×2 at 0.7982 0.2721 0.1006; neighbours 4 O at 1.47–1.61 Å
O ×2 at 0.1780 0.6873 0.0732; neighbours 2 P at 1.58–1.61 Å
O ×2 at 0.0010 0.3264 0.1795; neighbours 2 P at 1.59 Å
O ×2 at 0.2896 0.6601 0.3961; neighbours 1 P at 1.50 Å, 1 Sn at 2.15 Å
O ×2 at 0.3243 0.3676 0.3233; neighbours 1 P at 1.48 Å, 1 Sn at 2.33 Å
O ×2 at 0.1316 0.8846 0.2735; neighbours 2 P at 1.59–1.60 Å
O ×2 at 0.1646 0.1346 0.3559; neighbours 2 P at 1.58–1.61 Å
O ×2 at 0.0509 0.1571 0.7300; neighbours 1 P at 1.48 Å, 1 Sn at 2.21 Å
O ×2 at 0.7498 0.6944 0.9348; neighbours 1 P at 1.47 Å, 1 Sn at 2.25 Å
O ×2 at 0.6914 0.4059 0.0453; neighbours 1 P at 1.50 Å, 1 Sn at 2.13 Å
O ×2 at 0.2707 0.6664 0.7877; neighbours 1 P at 1.47 Å, 1 Sn at 2.39 Å
O ×2 at 0.4495 0.9895 0.3523; neighbours 1 P at 1.49 Å, 1 Sn at 2.10 Å
O ×2 at 0.2522 0.9540 0.5881; neighbours 1 P at 1.48 Å, 1 Sn at 2.34 Å
Volume 132.0 Å³ per formula unit, formation energy −1932 kJ/mol

---

Ni2As2O7
Space group P1 (No. 1), 33 atoms in the conventional cell
Cell: a = 5.264 Å, b = 7.531 Å, c = 10.132 Å, α = 72.76 °, β = 75.79 °, γ = 85.00 °
Ni ×1 at 0.5586 0.8650 0.0991; neighbours 6 O at 2.02–2.15 Å
Ni ×1 at 0.9045 0.4812 0.7703; neighbours 6 O at 2.04–2.15 Å
Ni ×1 at 0.2482 0.1314 0.4373; neighbours 6 O at 2.02–2.17 Å
Ni ×1 at 0.1181 0.5308 0.2267; neighbours 6 O at 1.96–2.11 Å
Ni ×1 at 0.3976 0.2428 0.8849; neighbours 6 O at 2.01–2.17 Å
Ni ×1 at 0.7508 0.8911 0.5606; neighbours 6 O at 2.02–2.20 Å
As ×1 at 0.3090 0.6967 0.4514; neighbours 4 O at 1.66–1.70 Å
As ×1 at 0.6665 0.3130 0.1264; neighbours 4 O at 1.62–1.75 Å
As ×1 at 0.9763 0.0382 0.7890; neighbours 4 O at 1.67–1.70 Å
As ×1 at 0.3642 0.6717 0.8848; neighbours 4 O at 1.67–1.72 Å
As ×1 at 0.6870 0.3302 0.5370; neighbours 4 O at 1.67–1.71 Å
As ×1 at 0.9968 0.9475 0.2128; neighbours 5 O at 1.68–2.16 Å
O ×1 at 0.2817 0.7377 0.2817; neighbours 2 As at 1.69–2.16 Å, 2 Ni at 2.08–2.11 Å
O ×1 at 0.6389 0.3647 0.9568; neighbours 1 As at 1.69 Å, 2 Ni at 2.01–2.06 Å
O ×1 at 0.9956 0.0190 0.6268; neighbours 1 As at 1.67 Å, 2 Ni at 2.02–2.04 Å
O ×1 at 0.4065 0.6526 0.0475; neighbours 1 As at 1.68 Å, 2 Ni at 2.08 Å
O ×1 at 0.6617 0.3551 0.6977; neighbours 1 As at 1.67 Å, 2 Ni at 2.04 Å
O ×1 at 0.9876 0.0013 0.3646; neighbours 1 As at 1.69 Å, 2 Ni at 2.04–2.13 Å
O ×1 at 0.5044 0.5054 0.4508; neighbours 2 As at 1.70–1.71 Å
O ×1 at 0.7198 0.0727 0.1598; neighbours 2 As at 1.75–1.77 Å, 1 Ni at 2.15 Å
O ×1 at 0.1550 0.8621 0.8740; neighbours 2 As at 1.70–1.72 Å
O ×1 at 0.9253 0.4018 0.1404; neighbours 1 As at 1.62 Å, 1 Ni at 1.96 Å
O ×1 at 0.1213 0.2305 0.7822; neighbours 1 As at 1.67 Å, 2 Ni at 2.01–2.11 Å
O ×1 at 0.4667 0.8696 0.4640; neighbours 1 As at 1.66 Å, 2 Ni at 2.02–2.17 Å
O ×1 at 0.8670 0.7550 0.2005; neighbours 1 As at 1.70 Å, 2 Ni at 2.05–2.11 Å
O ×1 at 0.2025 0.5075 0.8602; neighbours 1 As at 1.67 Å, 2 Ni at 2.05–2.14 Å
O ×1 at 0.5342 0.1418 0.5429; neighbours 1 As at 1.67 Å, 2 Ni at 2.07–2.10 Å
O ×1 at 0.3885 0.3164 0.2481; neighbours 1 As at 1.67 Å, 2 Ni at 2.02–2.06 Å
O ×1 at 0.6736 0.0106 0.8925; neighbours 1 As at 1.67 Å, 2 Ni at 2.02–2.17 Å
O ×1 at 0.0230 0.6522 0.5679; neighbours 1 As at 1.66 Å, 2 Ni at 2.05–2.20 Å
O ×1 at 0.2485 0.0434 0.0793; neighbours 1 As at 1.68 Å, 2 Ni at 2.03–2.11 Å
O ×1 at 0.6447 0.7185 0.7612; neighbours 1 As at 1.67 Å, 2 Ni at 2.03–2.15 Å
O ×1 at 0.9889 0.3625 0.4334; neighbours 1 As at 1.67 Å, 2 Ni at 2.08–2.11 Å
Volume 124.0 Å³ per formula unit, formation energy −1522 kJ/mol

---

LiNiCr3S6O24
Space group P1 (No. 1), 35 atoms in the conventional cell
Cell: a = 8.109 Å, b = 8.140 Å, c = 8.723 Å, α = 90.33 °, β = 117.60 °, γ = 119.72 °
Li ×1 at 0.5968 0.4183 0.3621; neighbours 4 O at 1.93–1.99 Å
Cr ×1 at 0.7081 0.3486 0.0632; neighbours 6 O at 1.93–2.00 Å
Cr ×1 at 0.2896 0.6461 0.9306; neighbours 6 O at 1.94 Å
Cr ×1 at 0.6987 0.8512 0.5498; neighbours 6 O at 1.95–2.00 Å
Ni ×1 at 0.2975 0.1491 0.4565; neighbours 6 O at 1.99–2.11 Å
S ×1 at 0.2130 0.4701 0.2538; neighbours 4 O at 1.46–1.48 Å
S ×1 at 0.2107 0.2522 0.7508; neighbours 4 O at 1.45–1.48 Å
S ×1 at 0.4975 0.9571 0.7499; neighbours 4 O at 1.45–1.47 Å
S ×1 at 0.5023 0.0360 0.2504; neighbours 4 O at 1.44–1.50 Å
S ×1 at 0.7857 0.7451 0.2486; neighbours 4 O at 1.43–1.51 Å
S ×1 at 0.7921 0.5438 0.7472; neighbours 4 O at 1.46–1.47 Å
O ×1 at 0.6297 0.1061 0.9275; neighbours 1 S at 1.47 Å, 1 Cr at 1.93 Å
O ×1 at 0.7956 0.4966 0.9089; neighbours 1 S at 1.46 Å, 1 Cr at 1.96 Å
O ×1 at 0.2902 0.3370 0.2919; neighbours 1 S at 1.47 Å, 1 Li at 1.99 Å, 1 Ni at 2.11 Å
O ×1 at 0.3722 0.6578 0.4045; neighbours 1 S at 1.48 Å, 1 Cr at 1.96 Å
O ×1 at 0.2684 0.2964 0.6146; neighbours 1 S at 1.45 Å, 1 Ni at 1.99 Å
O ×1 at 0.6603 0.9885 0.7014; neighbours 1 S at 1.47 Å, 1 Cr at 1.95 Å
O ×1 at 0.4045 0.2903 0.9258; neighbours 1 S at 1.48 Å, 1 Cr at 1.96 Å
O ×1 at 0.9941 0.3767 0.2339; neighbours 1 S at 1.46 Å, 1 Cr at 1.98 Å
O ×1 at 0.0274 0.0433 0.6967; neighbours 1 S at 1.47 Å, 1 Cr at 1.97 Å
O ×1 at 0.3928 0.7578 0.7703; neighbours 1 S at 1.47 Å, 1 Cr at 1.96 Å
O ×1 at 0.1407 0.3793 0.7792; neighbours 1 S at 1.47 Å, 1 Cr at 1.95 Å
O ×1 at 0.3222 0.9756 0.6138; neighbours 1 S at 1.45 Å, 1 Ni at 1.99 Å
O ×1 at 0.6792 0.0176 0.3908; neighbours 1 S at 1.47 Å, 1 Cr at 1.95 Å
O ×1 at 0.8496 0.6091 0.2308; neighbours 1 S at 1.47 Å, 1 Cr at 1.99 Å
O ×1 at 0.6208 0.2417 0.2383; neighbours 1 S at 1.50 Å, 1 Li at 1.93 Å, 1 Cr at 2.00 Å
O ×1 at 0.9618 0.9499 0.3002; neighbours 1 S at 1.43 Å, 1 Ni at 2.01 Å
O ×1 at 0.0153 0.6359 0.7746; neighbours 1 S at 1.46 Å, 1 Cr at 1.95 Å
O ×1 at 0.5845 0.6913 0.0763; neighbours 1 S at 1.46 Å, 1 Cr at 1.94 Å
O ×1 at 0.3423 0.0115 0.2950; neighbours 1 S at 1.44 Å, 1 Ni at 2.06 Å
O ×1 at 0.7275 0.7022 0.3912; neighbours 1 S at 1.51 Å, 1 Li at 1.96 Å, 1 Cr at 2.00 Å
O ×1 at 0.6367 0.3633 0.5893; neighbours 1 S at 1.47 Å, 1 Li at 1.95 Å, 1 Ni at 2.05 Å
O ×1 at 0.7251 0.6838 0.7112; neighbours 1 S at 1.47 Å, 1 Cr at 1.98 Å
O ×1 at 0.1914 0.5093 0.0846; neighbours 1 S at 1.46 Å, 1 Cr at 1.95 Å
O ×1 at 0.3886 0.8986 0.0737; neighbours 1 S at 1.46 Å, 1 Cr at 1.96 Å
Volume 421.9 Å³ per formula unit, formation energy −5975 kJ/mol

---

ErPd2Zn
Space group Fm-3m (No. 225), 16 atoms in the conventional cell
Cell: a = 6.491 Å
Er ×4 at 0.5000 0.0000 0.5000; neighbours 8 Pd at 2.81 Å, 6 Zn at 3.25 Å, 12 Er at 4.59 Å
Zn ×4 at 0.0000 0.0000 0.5000; neighbours 8 Pd at 2.81 Å, 6 Er at 3.25 Å
Pd ×8 at 0.7500 0.2500 0.2500; neighbours 4 Zn at 2.81 Å, 4 Er at 2.81 Å, 6 Pd at 3.25 Å
Volume 68.4 Å³ per formula unit, formation energy −311 kJ/mol


CsV2S2O
Space group P4/mmm (No. 123), 6 atoms in the conventional cell
Cell: a = 3.949 Å, c = 7.399 Å
Cs ×1; neighbours 8 S at 3.51 Å, 2 O at 3.70 Å
V ×2; neighbours 2 O at 1.97 Å, 4 S at 2.52 Å, 4 V at 2.79 Å
S ×2; neighbours 4 V at 2.52 Å, 4 Cs at 3.51 Å
O ×1; neighbours 4 V at 1.97 Å, 2 Cs at 3.70 Å
Volume 115.4 Å³ per formula unit, formation energy -956 kJ/mol

---

CaMn10N8
Space group C2/m (No. 12), 38 atoms in the conventional cell
Cell: a = 15.213 Å, b = 4.107 Å, c = 6.751 Å, β = 106.32 °
Ca ×2; neighbours 4 N at 2.31–2.32 Å
Mn ×4; neighbours 3 N at 1.95–2.14 Å, 1 Mn at 2.79 Å
Mn ×4; neighbours 5 N at 2.06–2.15 Å, 1 Mn at 2.79 Å
Mn ×4; neighbours 5 N at 2.04–2.19 Å
Mn ×4; neighbours 5 N at 2.00–2.24 Å
Mn ×4; neighbours 4 N at 2.02–2.07 Å
N ×4; neighbours 6 Mn at 2.01–2.15 Å
N ×4; neighbours 6 Mn at 2.05–2.14 Å
N ×4; neighbours 5 Mn at 1.95–2.19 Å, 1 Ca at 2.32 Å
N ×4; neighbours 5 Mn at 2.00–2.24 Å, 1 Ca at 2.31 Å
Volume 202.4 Å³ per formula unit, formation energy -698 kJ/mol

---

IrBO3
Space group P1 (No. 1), 5 atoms in the conventional cell
Cell: a = 3.207 Å, b = 4.107 Å, c = 4.330 Å, α = 66.07 °, β = 77.36 °, γ = 82.38 °
B ×1; neighbours 3 O at 1.36–1.40 Å
Ir ×1; neighbours 6 O at 2.04–2.12 Å
O ×1; neighbours 1 B at 1.40 Å, 2 Ir at 2.05–2.08 Å
O ×1; neighbours 1 B at 1.36 Å, 2 Ir at 2.04 Å
O ×1; neighbours 1 B at 1.39 Å, 2 Ir at 2.06–2.12 Å
Volume 50.8 Å³ per formula unit, formation energy -681 kJ/mol

---

Tl9SbTe6
Space group P1 (No. 1), 96 atoms in the conventional cell
Cell: a = 8.739 Å, b = 8.739 Å, c = 38.963 Å, α = 90.00 °, β = 90.00 °, γ = 90.00 °
Tl: neighbours 2 to 6 Te at 3.14–3.54 Å, 0 to 4 Tl at 3.40–3.62 Å
Sb: neighbours 5 to 6 Te at 2.82–3.30 Å
Te: neighbours 0 to 1 Sb at 2.82–3.30 Å, 0 to 10 Tl at 3.14–3.54 Å
Volume 495.9 Å³ per formula unit, formation energy -393 kJ/mol

---

La2W2O9
Space group P-1 (No. 2), 26 atoms in the conventional cell
Cell: a = 7.013 Å, b = 7.234 Å, c = 7.263 Å, α = 70.22 °, β = 83.66 °, γ = 85.36 °
La ×2; neighbours 9 O at 2.45–2.66 Å
La ×2; neighbours 11 O at 2.50–3.35 Å
W ×2; neighbours 5 O at 1.80–1.93 Å
W ×2; neighbours 6 O at 1.78–2.19 Å
O ×2; neighbours 1 W at 1.80 Å, 2 La at 2.62–2.66 Å
O ×2; neighbours 2 W at 1.89–2.10 Å, 1 La at 2.47 Å
O ×2; neighbours 1 W at 1.79 Å, 2 La at 2.47–2.65 Å
O ×2; neighbours 1 W at 1.78 Å, 3 La at 2.54–3.35 Å
O ×2; neighbours 1 W at 1.82 Å, 2 La at 2.53–2.81 Å
O ×2; neighbours 1 W at 1.95 Å, 3 La at 2.45–2.56 Å
O ×2; neighbours 1 W at 1.80 Å, 2 La at 2.55 Å
O ×2; neighbours 2 W at 1.85–2.19 Å, 2 La at 2.63–2.91 Å
O ×2; neighbours 1 W at 1.93 Å, 3 La at 2.50–2.55 Å
Volume 172.1 Å³ per formula unit, formation energy -3756 kJ/mol

---

Pb5Ti5O14
Space group P1 (No. 1), 24 atoms in the conventional cell
Cell: a = 5.702 Å, b = 6.875 Å, c = 8.674 Å, α = 76.50 °, β = 71.42 °, γ = 88.54 °
Ti ×1; neighbours 6 O at 1.78–2.33 Å
Ti ×1; neighbours 5 O at 1.79–2.30 Å
Ti ×1; neighbours 6 O at 1.77–2.31 Å
Ti ×1; neighbours 6 O at 1.75–2.38 Å
Ti ×1; neighbours 5 O at 1.77–2.35 Å
Pb ×1; neighbours 8 O at 2.46–2.81 Å
Pb ×1; neighbours 8 O at 2.50–2.81 Å
Pb ×1; neighbours 7 O at 2.45–3.03 Å
Pb ×1; neighbours 8 O at 2.45–3.08 Å
Pb ×1; neighbours 8 O at 2.50–2.79 Å
O ×1; neighbours 2 Ti at 1.77–2.33 Å, 4 Pb at 2.76–2.99 Å
O ×1; neighbours 2 Ti at 1.97–1.99 Å, 2 Pb at 2.46–2.58 Å
O ×1; neighbours 2 Ti at 1.94–2.00 Å, 2 Pb at 2.50–2.58 Å
O ×1; neighbours 2 Ti at 1.88–2.03 Å, 3 Pb at 2.55–3.08 Å
O ×1; neighbours 2 Ti at 1.78–2.30 Å, 4 Pb at 2.74–2.78 Å
O ×1; neighbours 2 Ti at 1.75–2.31 Å, 4 Pb at 2.79–2.97 Å
O ×1; neighbours 2 Ti at 1.93–1.97 Å, 2 Pb at 2.45–2.60 Å
O ×1; neighbours 2 Ti at 1.77–2.38 Å, 4 Pb at 2.72–3.03 Å
O ×1; neighbours 2 Ti at 1.95–1.97 Å, 2 Pb at 2.45–2.56 Å
O ×1; neighbours 2 Ti at 1.96 Å, 2 Pb at 2.48–2.50 Å
O ×1; neighbours 2 Ti at 1.94–1.97 Å, 2 Pb at 2.46–2.60 Å
O ×1; neighbours 2 Ti at 1.88–2.01 Å, 2 Pb at 2.50–2.55 Å
O ×1; neighbours 2 Ti at 1.79–2.35 Å, 4 Pb at 2.65–2.83 Å
O ×1; neighbours 2 Ti at 1.95–1.97 Å, 2 Pb at 2.46–2.58 Å
Volume 313.0 Å³ per formula unit, formation energy -5454 kJ/mol

---

Zn4PbSiTeO10
Space group Pnma (No. 62), 68 atoms in the conventional cell
Cell: a = 6.509 Å, b = 15.532 Å, c = 8.243 Å
Zn ×8; neighbours 4 O at 1.94–2.01 Å
Zn ×8; neighbours 4 O at 1.90–2.03 Å
Si ×4; neighbours 4 O at 1.62–1.64 Å
Te ×4; neighbours 6 O at 1.91–1.93 Å
Pb ×4; neighbours 7 O at 2.27–3.04 Å
O ×8; neighbours 1 Zn at 1.90 Å, 1 Te at 1.91 Å, 1 Pb at 2.55 Å
O ×8; neighbours 1 Si at 1.62 Å, 2 Zn at 1.98–1.99 Å, 1 Pb at 2.82 Å
O ×8; neighbours 1 Te at 1.93 Å, 2 Zn at 1.94 Å
O ×4; neighbours 1 Si at 1.64 Å, 2 Zn at 2.01 Å, 1 Pb at 3.04 Å
O ×8; neighbours 1 Te at 1.91 Å, 2 Zn at 1.98–2.03 Å
O ×4; neighbours 1 Si at 1.62 Å, 2 Pb at 2.27–2.42 Å
Volume 208.3 Å³ per formula unit, formation energy -3101 kJ/mol

---

Co2Nd2Fe15H3
Space group R-3m (No. 166), 66 atoms in the conventional cell
Cell: a = 8.604 Å, c = 12.420 Å
Nd ×6; neighbours 3 H at 2.49 Å, 1 Co at 3.08 Å, 18 Fe at 3.10–3.31 Å
Fe ×9; neighbours 8 Fe at 2.43–2.47 Å, 2 Co at 2.64 Å, 2 Nd at 3.31 Å
Fe ×18; neighbours 1 H at 1.86 Å, 8 Fe at 2.43–2.69 Å, 2 Co at 2.71 Å, 2 Nd at 3.10 Å
Fe ×18; neighbours 1 H at 1.94 Å, 8 Fe at 2.47–2.69 Å, 1 Co at 2.65 Å, 3 Nd at 3.11–3.27 Å
Co ×6; neighbours 1 Co at 2.35 Å, 12 Fe at 2.64–2.71 Å, 1 Nd at 3.08 Å
H ×9; neighbours 4 Fe at 1.86–1.94 Å, 2 Nd at 2.49 Å
Volume 265.4 Å³ per formula unit, formation energy -30 kJ/mol